Mixtures of solids and their lowest-energy products at 0 K (calculated, from a machine-learned potential)

SnBr2 + 2 NbBr5 = 2 NbBr4 + SnBr4   -5 ± 3 kcal/mol
BeF2 + Zn: no products of lower energy found
PdSe + Tb2Se3: no products of lower energy found
ScBr3 + AcBr3: no products of lower energy found
LaN + Hf3N4: no products of lower energy found
Dy2S3 + Bi2S3: no products of lower energy found
Tb2S3 + ReS2: no products of lower energy found
LiCl + Pd: no products of lower energy found
DyI3 + Th: no products of lower energy found
Er2Te3 + In: no products of lower energy found

---

Median bond lengths in relaxed crystals

Sr–Br: neighbours 6; average length, median 3.01 Å; average length, middle 80% 2.95–3.02 Å; crystals 4; example SrBr2. Sr–Br: neighbours 7; average length, median 3.10 Å; average length, middle 80% 3.09–3.15 Å; crystals 8; example Sr3LaBr9. Sr–Br: neighbours 8; average length, median 3.17 Å; average length, middle 80% 3.11–3.30 Å; crystals 9; example RbSr2Br5.

---

Reactions of solids, 0 K

3 SrBr2 + 2 NdCl3 ⟶ 3 SrCl2 + 2 NdBr3
Formation energies (kcal/mol): SrBr2 −169.7; NdCl3 −248.0; SrCl2 −200.2; NdBr3 −201.2.
ΔE = 3×(−200.2) + 2×(−201.2) − 3×(−169.7) − 2×(−248.0) ≈ 2 ± 3 kcal/mol

Li2Te + BeI2 ⟶ 2 LiI + BeTe
Formation energies (kcal/mol): Li2Te −83; BeI2 −50; LiI −65; BeTe −26.
ΔE = 2×(−65) + 1×(−26) − 1×(−83) − 1×(−50) = −23 ± 4 kcal/mol

2 Ag2O + HfTe2 ⟶ 2 Ag2Te + HfO2
Formation energies (kcal/mol): Ag2O −8; HfTe2 −69; Ag2Te −8; HfO2 −268.
ΔE = 2×(−8) + 1×(−268) − 2×(−8) − 1×(−69) = −199 ± 6 kcal/mol

Be3N2 + 3 SrBr2 ⟶ 3 BeBr2 + Sr3N2
Formation energies (kcal/mol): Be3N2 −143.6; SrBr2 −169.7; BeBr2 −84.7; Sr3N2 −68.3.
ΔE = 3×(−84.7) + 1×(−68.3) − 1×(−143.6) − 3×(−169.7) ≈ 330 ± 11 kcal/mol

3 CsI + LuF3 ⟶ 3 CsF + LuI3
Formation energies (kcal/mol): CsI −83.2177; LuF3 −402.2986; CsF −132.7231; LuI3 −133.2881.
ΔE = 3×(−132.7231) + 1×(−133.2881) − 3×(−83.2177) − 1×(−402.2986) ≈ 120 ± 1.7 kcal/mol

Li2Se + MgTe ⟶ Li2Te + MgSe
Formation energies (kcal/mol): Li2Se −100.5; MgTe −49.6; Li2Te −83.1; MgSe −70.2.
ΔE = 1×(−83.1) + 1×(−70.2) − 1×(−100.5) − 1×(−49.6) ≈ −3 ± 3 kcal/mol

---

Relaxed crystal structures (±1.2 kcal/mol per atom)

SrBr2O7
Space group C2/c (No. 15), 40 atoms in the conventional cell
Cell: a = 12.067 Å, b = 7.583 Å, c = 8.511 Å, β = 130.11 °
Sr ×4 at 0.0000 0.3460 0.7500; neighbours 11 O at 2.59–2.88 Å
Br ×8 at 0.8053 0.9801 0.8019; neighbours 3 O at 1.65 Å
O ×8 at 0.3055 0.4086 0.9858; neighbours 1 Br at 1.66 Å, 2 Sr at 2.74–2.88 Å
O ×8 at 0.9020 0.1630 0.8947; neighbours 1 Br at 1.65 Å, 1 Sr at 2.59 Å
O ×8 at 0.1366 0.5504 0.6319; neighbours 1 Br at 1.65 Å, 2 Sr at 2.64–2.87 Å
O ×4 at 0.0000 0.7105 0.7500; neighbours 1 Sr at 2.76 Å
Volume 148.9 Å³ per formula unit, formation energy -110 kcal/mol

---

LiFeC2O6
Space group R-3 (No. 148), 30 atoms in the conventional cell
Cell: a = 4.601 Å, c = 14.802 Å
Li ×3 at 0.6667 0.3333 0.3333; neighbours 6 O at 2.15 Å
Fe ×3 at 0.3333 0.6667 0.1667; neighbours 6 O at 2.01 Å
C ×6 at 0.0000 0.0000 0.2456; neighbours 3 O at 1.28 Å
O ×18 at 0.3951 0.3468 0.0873; neighbours 1 C at 1.28 Å, 1 Fe at 2.01 Å, 1 Li at 2.15 Å
Volume 90.5 Å³ per formula unit, formation energy -404 kcal/mol
Same arrangement of atoms: MgMnC2O6, YbScB2O6, LiCrC2O6, TmScB2O6

---

Cs2KMoF6
Space group Fm-3m (No. 225), 40 atoms in the conventional cell
Cell: a = 9.130 Å
Cs ×8 at 0.2500 0.2500 0.2500; neighbours 12 F at 3.24 Å
K ×4 at 0.0000 0.0000 0.0000; neighbours 6 F at 2.52 Å
Mo ×4 at 0.5000 0.0000 0.0000; neighbours 6 F at 2.04 Å
F ×24 at 0.0000 0.7762 0.5000; neighbours 1 Mo at 2.04 Å, 1 K at 2.52 Å, 4 Cs at 3.24 Å
Volume 190.3 Å³ per formula unit, formation energy -666 kcal/mol
Same arrangement of atoms: Sr2MnZrO6, Ba2NdRuO6

---

TaGa3
Space group I4/mmm (No. 139), 8 atoms in the conventional cell
Cell: a = 3.790 Å, c = 8.660 Å
Ta ×2 at 0.5000 0.5000 0.5000; neighbours 12 Ga at 2.68–2.88 Å, 4 Ta at 3.79 Å
Ga ×2 at 0.5000 0.5000 0.0000; neighbours 4 Ta at 2.68 Å, 8 Ga at 2.88 Å
Ga ×4 at 0.5000 0.0000 0.7500; neighbours 8 Ga at 2.68–2.88 Å, 4 Ta at 2.88 Å
Volume 62.2 Å³ per formula unit, formation energy -26 kcal/mol
Same arrangement of atoms: YSn3

---

Crystal structures of Sr2MgCuBr2O2 (±7 meV/atom)

a) I-4m2, 198.6 Å³ per formula unit, energy above the lowest 208 meV/atom; a = 3.932 Å, c = 25.691 Å
   Sr (0.500, 0.500, 0.564): 4 O at 2.55 Å, 4 Br at 3.18 Å
   Mg (0.000, 0.500, 0.750): no near neighbours
   Cu (0.000, 0.000, 0.500): 4 O at 1.97 Å
   Br (0.500, 0.500, 0.876): 4 Sr at 3.18 Å
   O (0.000, 0.500, 0.500): 2 Cu at 1.97 Å, 4 Sr at 2.55 Å
b) Cm, 187.2 Å³ per formula unit, energy above the lowest 0 meV/atom; a = 10.978 Å, b = 3.908 Å, c = 10.122 Å, β = 120.4 °
   Sr (0.492, 0.000, 0.308): 1 O at 2.41 Å, 4 Br at 3.13–3.25 Å
   Sr (0.922, 0.500, 0.722): 3 O at 2.39–3.28 Å, 5 Br at 3.08–3.32 Å
   Mg (0.449, 0.500, 0.013): 3 O at 1.93–2.05 Å
   Cu (0.713, 0.500, 0.960): 2 O at 1.83–1.86 Å
   Br (0.673, 0.000, 0.666): 4 Sr at 3.08–3.17 Å
   Br (0.824, 0.000, 0.419): 5 Sr at 3.23–3.32 Å
   O (0.406, 0.000, 0.037): 1 Cu at 1.86 Å, 2 Mg at 2.05 Å, 2 Sr at 2.41–3.28 Å
   O (0.021, 0.000, 0.875): 1 Cu at 1.83 Å, 1 Mg at 1.93 Å, 2 Sr at 2.39 Å
c) P1, 174.9 Å³ per formula unit, energy above the lowest 140 meV/atom; a = 3.681 Å, b = 6.470 Å, c = 7.840 Å, α = 74.6 °, β = 76.6 °, γ = 89.3 °
   Sr (0.514, 0.313, 0.987): 3 O at 2.42–2.52 Å, 4 Br at 3.27–3.42 Å
   Sr (0.391, 0.679, 0.226): 3 O at 2.42–2.47 Å, 3 Br at 3.09–3.19 Å
   Mg (0.651, 0.000, 0.682): 1 O at 1.92 Å, 3 Br at 2.64–2.88 Å
   Cu (0.050, 0.783, 0.895): 3 O at 2.00–2.26 Å
   Br (0.832, 0.009, 0.334): 1 Mg at 2.64 Å, 4 Sr at 3.09–3.42 Å
   Br (0.186, 0.349, 0.623): 2 Mg at 2.82–2.88 Å, 3 Sr at 3.19–3.30 Å
   O (0.530, 0.957, 0.942): 1 Mg at 1.92 Å, 2 Cu at 2.22–2.26 Å, 2 Sr at 2.42 Å
   O (0.958, 0.511, 0.097): 1 Cu at 2.00 Å, 4 Sr at 2.47–2.52 Å

---

Reactions of solids, 0 K

2 SrBr2 + ZrI4 = 2 SrI2 + ZrBr4
Formation energies (eV): SrBr2 -7.359; ZrI4 -5.165; SrI2 -5.885; ZrBr4 -7.223.
ΔE = 2×(-5.885) + 1×(-7.223) − 2×(-7.359) − 1×(-5.165) ≈ 0.89 ± 0.08 eV

3 BeSe + Ga2O3 = 3 BeO + Ga2Se3
Formation energies (eV): BeSe -2.1063; Ga2O3 -11.3885; BeO -6.3301; Ga2Se3 -3.7116.
ΔE = 3×(-6.3301) + 1×(-3.7116) − 3×(-2.1063) − 1×(-11.3885) ≈ -4.99 ± 0.3 eV

6 RbF + Y2S3 = 3 Rb2S + 2 YF3
Formation energies (eV): RbF -5.78; Y2S3 -12.18; Rb2S -3.64; YF3 -17.97.
ΔE = 3×(-3.64) + 2×(-17.97) − 6×(-5.78) − 1×(-12.18) = 0.00 ± 0.4 eV

2 CaTe + ZrI4 = 2 CaI2 + ZrTe2
Formation energies (eV): CaTe -3.79; ZrI4 -5.16; CaI2 -5.57; ZrTe2 -3.08.
ΔE = 2×(-5.57) + 1×(-3.08) − 2×(-3.79) − 1×(-5.16) = -1.48 ± 0.3 eV

2 YCl3 + La2Te3 = Y2Te3 + 2 LaCl3
Formation energies (eV): YCl3 -10.55; La2Te3 -9.14; Y2Te3 -8.41; LaCl3 -11.15.
ΔE = 1×(-8.41) + 2×(-11.15) − 2×(-10.55) − 1×(-9.14) = -0.47 ± 0.4 eV

3 Na2O + Al2Se3 = 3 Na2Se + Al2O3
Formation energies (eV): Na2O -4.2905; Al2Se3 -5.2699; Na2Se -3.8050; Al2O3 -17.4626.
ΔE = 3×(-3.8050) + 1×(-17.4626) − 3×(-4.2905) − 1×(-5.2699) ≈ -10.74 ± 0.4 eV

2 CaS + ZrI4 = 2 CaI2 + ZrS2
Formation energies (eV): CaS -4.93; ZrI4 -5.16; CaI2 -5.57; ZrS2 -5.23.
ΔE = 2×(-5.57) + 1×(-5.23) − 2×(-4.93) − 1×(-5.16) = -1.35 ± 0.2 eV

GaF3 + LaBr3 = GaBr3 + LaF3
Formation energies (eV): GaF3 -11.76; LaBr3 -9.17; GaBr3 -3.87; LaF3 -17.87.
ΔE = 1×(-3.87) + 1×(-17.87) − 1×(-11.76) − 1×(-9.17) = -0.81 ± 0.06 eV

---

Relaxed crystal structure (±0.03 eV per atom)

### Sr2CuBr2O2
Space group Pm (No. 6), 7 atoms in the conventional cell
Cell: a = 5.039 Å, b = 4.276 Å, c = 7.471 Å, β = 95.84 °
Sr ×1 at 0.0889 0.0000 0.3990; neighbours 4 O at 2.36–2.53 Å, 2 Br at 3.41 Å
Sr ×1 at 0.6110 0.5000 0.5779; neighbours 4 O at 2.54–2.57 Å, 3 Br at 3.14–3.84 Å
Cu ×1 at 0.5449 0.0000 0.1396; neighbours 1 O at 1.84 Å, 3 Br at 2.35–2.48 Å
Br ×1 at 0.7662 0.0000 0.8772; neighbours 1 Cu at 2.35 Å, 2 Sr at 3.14 Å
Br ×1 at 0.2981 0.5000 0.0874; neighbours 2 Cu at 2.48 Å, 3 Sr at 3.41–3.84 Å
O ×1 at 0.1029 0.5000 0.5320; neighbours 4 Sr at 2.36–2.55 Å
O ×1 at 0.5880 0.0000 0.3870; neighbours 1 Cu at 1.84 Å, 4 Sr at 2.52–2.57 Å
Volume 160.2 Å³ per formula unit, formation energy -13.19 eV per formula unit

---

Numbers of Br neighbours of Sr, 35 sites with Br alone

neighbours: 8, 7, 10, 6, 9
share: 37%, 31%, 17%, 11%, 3%